Polymorphs of DyNiGe2 (computed, machine-learned potential, ±7 meV/atom)

a) Immm, 69.0 Å³ per formula unit, energy above the lowest 5 meV/atom; a = 4.144 Å, b = 8.441 Å, c = 15.772 Å
   Dy (0.000, 0.000, 0.295): 9 Ge at 2.89–3.40 Å, 6 Ni at 3.09–3.14 Å, 4 Dy at 3.82–4.14 Å
   Dy (0.000, 0.242, 0.500): 4 Ni at 3.13 Å, 10 Ge at 3.15–3.26 Å, 6 Dy at 3.82–4.35 Å
   Ni (0.500, 0.250, 0.352): 5 Ge at 2.34–2.58 Å, 5 Dy at 3.09–3.14 Å
   Ge (0.000, 0.657, 0.304): 3 Ni at 2.34–2.58 Å, 1 Ge at 2.66 Å, 4 Dy at 2.90–3.20 Å
   Ge (0.500, 0.500, 0.420): 2 Ni at 2.37 Å, 1 Ge at 2.51 Å, 5 Dy at 3.26–3.40 Å
   Ge (0.000, 0.500, 0.077): 2 Ni at 2.39 Å, 1 Ge at 2.43 Å, 6 Dy at 2.89–3.15 Å
b) Cmcm, 69.3 Å³ per formula unit, energy above the lowest 0 meV/atom; a = 4.052 Å, b = 16.752 Å, c = 4.083 Å
   Dy (0.000, 0.608, 0.750): 10 Ge at 3.08–3.23 Å, 5 Ni at 3.10–3.59 Å, 6 Dy at 4.05–4.16 Å
   Ni (0.000, 0.822, 0.750): 5 Ge at 2.28–2.37 Å, 5 Dy at 3.10–3.59 Å
   Ge (0.000, 0.958, 0.750): 1 Ni at 2.28 Å, 2 Ge at 2.47 Å, 6 Dy at 3.08–3.23 Å
   Ge (0.500, 0.749, 0.750): 4 Ni at 2.37 Å, 4 Ge at 2.88 Å, 4 Dy at 3.11–3.14 Å

* * *

Polymorphs of DyH3 (±0.6 kcal/mol)

1) P6/mmm, 53.3 Å³ per formula unit, relative energy 22.6 kcal/mol; a = 3.807 Å, c = 4.247 Å
   Dy (0.000, 0.000, 0.000): 8 H at 2.12–2.20 Å
   H (0.667, 0.333, 0.000): 3 Dy at 2.20 Å
   H (0.000, 0.000, 0.500): 2 Dy at 2.12 Å
2) P-3c1, 37.0 Å³ per formula unit, relative energy 0.0 kcal/mol; a = 6.269 Å, c = 6.517 Å
   Dy (0.663, 0.000, 0.250): 11 H at 2.11–2.46 Å
   H (0.323, 0.973, 0.408): 4 Dy at 2.23–2.46 Å
   H (0.000, 0.000, 0.250): 3 Dy at 2.11 Å
   H (0.667, 0.333, 0.311): 3 Dy at 2.12 Å

* * *

Polymorphs of DyHO2 (±7 meV/atom)

a) Pnma, 48.4 Å³ per formula unit, relative energy 0 meV/atom; a = 10.908 Å, b = 3.531 Å, c = 5.030 Å
   Dy (0.355, 0.250, 0.599): 6 O at 2.21–2.40 Å
   H (0.097, 0.250, 0.642): 1 O at 0.98 Å
   O (0.567, 0.250, 0.674): 1 H at 0.98 Å, 3 Dy at 2.34–2.40 Å
   O (0.810, 0.750, 0.656): 3 Dy at 2.21 Å
b) Pmn2_1, 46.5 Å³ per formula unit, relative energy 1 meV/atom; a = 3.507 Å, b = 4.853 Å, c = 5.460 Å
   Dy (0.000, 0.718, 0.986): 6 O at 2.20–2.39 Å
   H (0.500, 0.177, 0.960): 1 O at 0.99 Å
   O (0.500, 0.013, 0.852): 1 H at 0.99 Å, 3 Dy at 2.38 Å
   O (0.000, 0.517, 0.624): 3 Dy at 2.20–2.22 Å
c) P6_3mc, 51.5 Å³ per formula unit, relative energy 57 meV/atom; a = 3.524 Å, c = 9.578 Å
   Dy (0.000, 0.000, 0.497): 6 O at 2.22–2.36 Å
   H (0.667, 0.333, 0.726): 1 O at 0.99 Å
   O (0.667, 0.333, 0.623): 1 H at 0.99 Å, 3 Dy at 2.36 Å
   O (0.667, 0.333, 0.904): 3 Dy at 2.22 Å